# Crystal structures (calculated, machine-learned potential, ±0.05 eV per atom)

### MgNiEuO3
Space group Imm2 (No. 44), 12 atoms in the conventional cell
Cell: a = 3.262 Å, b = 4.116 Å, c = 10.567 Å
Eu ×2 at 0.5000 0.5000 0.1652
Mg ×2 at 0.0000 0.0000 0.3575
Ni ×2 at 0.0000 0.0000 0.9805
O ×2 at 0.0000 0.5000 0.3598
O ×2 at 0.0000 0.5000 0.9691
O ×2 at 0.0000 0.0000 0.1680
Volume 70.9 Å³ per formula unit, formation energy -14.40 eV per formula unit

### K2UTe3
Space group C2/m (No. 12), 24 atoms in the conventional cell
Cell: a = 7.988 Å, b = 13.850 Å, c = 8.461 Å, β = 108.53 °
K ×4 at 0.5000 0.1543 0.5000
K ×2 at 0.5000 0.5000 0.5000
K ×2 at 0.0000 0.5000 0.0000
U ×4 at 0.5000 0.3318 0.0000
Te ×4 at 0.2061 0.0000 0.2124
Te ×8 at 0.2571 0.3166 0.2172
Volume 221.9 Å³ per formula unit, formation energy -7.37 eV per formula unit

### Cd3In2Se6
Space group R3 (No. 146), 33 atoms in the conventional cell
Cell: a = 7.256 Å, c = 20.390 Å
Cd ×9 at 0.0278 0.3595 0.8322
In ×3 at 0.0000 0.0000 0.6674
In ×3 at 0.0000 0.0000 0.9998
Se ×9 at 0.9828 0.3344 0.7036
Se ×3 at 0.0000 0.0000 0.8728
Se ×3 at 0.3333 0.6667 0.8936
Se ×3 at 0.6667 0.3333 0.8735
Volume 309.9 Å³ per formula unit, formation energy -7.78 eV per formula unit

### NdMo6S8
Space group R-3 (No. 148), 45 atoms in the conventional cell
Cell: a = 9.029 Å, c = 11.440 Å
Nd ×3 at 0.6667 0.3333 0.3333
Mo ×18 at 0.3152 0.4889 0.2638
S ×6 at 0.3333 0.6667 0.4247
S ×18 at 0.3780 0.0030 0.2493
Volume 269.2 Å³ per formula unit, formation energy -15.85 eV per formula unit

### TbFe8Al4
Space group I4/mmm (No. 139), 26 atoms in the conventional cell
Cell: a = 8.514 Å, c = 4.945 Å
Tb ×2 at 0.0000 0.0000 0.0000
Al ×8 at 0.8457 0.5000 0.5000
Fe ×8 at 0.2731 0.5000 0.0000
Fe ×8 at 0.2500 0.2500 0.2500
Volume 179.2 Å³ per formula unit, formation energy -2.37 eV per formula unit

### Li7CoMn4O12
Space group C2/m (No. 12), 96 atoms in the conventional cell
Cell: a = 10.085 Å, b = 16.984 Å, c = 5.008 Å, β = 110.46 °
Li ×4 at 0.7500 0.7500 0.5000
Li ×4 at 0.7497 0.5000 0.9835
Li ×4 at 0.0000 0.7511 0.0000
Li ×8 at 0.7498 0.6707 0.9992
Li ×8 at 0.7462 0.5843 0.4987
Mn ×4 at 0.0000 0.6692 0.5000
Mn ×4 at 0.5000 0.5851 0.0000
Mn ×4 at 0.5000 0.3340 0.5000
Mn ×4 at 0.0000 0.5859 0.0000
Co ×2 at 0.0000 0.5000 0.5000
Co ×2 at 0.5000 0.5000 0.5000
O ×8 at 0.8846 0.7512 0.2801
O ×4 at 0.8879 0.5000 0.7770
O ×4 at 0.3916 0.5000 0.7555
O ×8 at 0.8896 0.6617 0.7433
O ×8 at 0.3900 0.6632 0.7446
O ×8 at 0.8859 0.5899 0.2401
O ×8 at 0.3829 0.5835 0.2785
Volume 200.9 Å³ per formula unit, formation energy -50.60 eV per formula unit

### ScOs3
Space group Pm-3m (No. 221), 4 atoms in the conventional cell
Cell: a = 3.923 Å
Sc ×1 at 0.5000 0.5000 0.5000
Os ×3 at 0.5000 0.0000 0.0000
Volume 60.4 Å³ per formula unit, formation energy 0.54 eV per formula unit

### Cs2MgSe2O14
Space group P1 (No. 1), 38 atoms in the conventional cell
Cell: a = 6.022 Å, b = 9.678 Å, c = 11.313 Å, α = 91.29 °, β = 91.52 °, γ = 91.61 °
Cs ×1 at 0.9655 0.3400 0.2141
Cs ×1 at 0.9478 0.1600 0.6674
Cs ×1 at 0.0269 0.6424 0.8707
Cs ×1 at 0.9907 0.8339 0.3693
Mg ×1 at 0.6167 0.9380 0.0150
Mg ×1 at 0.6351 0.5656 0.5616
Se ×1 at 0.5068 0.6283 0.1170
Se ×1 at 0.4397 0.8659 0.6588
Se ×1 at 0.5089 0.3952 0.8279
Se ×1 at 0.4734 0.1023 0.3896
O ×1 at 0.7689 0.6026 0.1130
O ×1 at 0.1856 0.8146 0.6330
O ×1 at 0.2532 0.3418 0.8177
O ×1 at 0.6827 0.1997 0.4300
O ×1 at 0.4314 0.7696 0.0536
O ×1 at 0.6169 0.7623 0.5970
O ×1 at 0.6832 0.2950 0.8904
O ×1 at 0.2251 0.1540 0.4093
O ×1 at 0.4658 0.6856 0.2739
O ×1 at 0.4697 0.8398 0.8098
O ×1 at 0.5761 0.3921 0.6732
O ×1 at 0.5063 0.1303 0.2189
O ×1 at 0.3346 0.5005 0.0968
O ×1 at 0.4926 0.0262 0.6343
O ×1 at 0.5383 0.5575 0.8641
O ×1 at 0.5023 0.9382 0.3895
O ×1 at 0.2946 0.0730 0.9350
O ×1 at 0.5668 0.4818 0.3929
O ×1 at 0.8934 0.9241 0.1173
O ×1 at 0.2028 0.5280 0.5626
O ×1 at 0.8732 0.0569 0.0844
O ×1 at 0.1563 0.4195 0.5121
O ×1 at 0.1364 0.0128 0.8891
O ×1 at 0.7585 0.5579 0.3979
O ×1 at 0.4270 0.0198 0.1625
O ×1 at 0.8069 0.4538 0.6659
O ×1 at 0.6868 0.9018 0.8502
O ×1 at 0.3531 0.5893 0.3342
Volume 329.3 Å³ per formula unit, formation energy -16.82 eV per formula unit